## Crystal structure (computed, machine-learned potential, ±0.03 eV per atom)

### MgSm2Se4
Space group Pnma (No. 62), 28 atoms in the conventional cell
Cell: a = 14.195 Å, b = 8.334 Å, c = 6.840 Å
Sm ×4 at 0.5000 0.5000 0.5000; neighbours 6 Se at 2.87–2.92 Å
Sm ×4 at 0.2688 0.2500 0.9900; neighbours 6 Se at 2.88–2.95 Å
Mg ×4 at 0.4038 0.7500 0.9137; neighbours 4 Se at 2.51–2.59 Å
Se ×8 at 0.3285 0.5107 0.7346; neighbours 1 Mg at 2.57 Å, 3 Sm at 2.91–2.95 Å
Se ×4 at 0.4305 0.2500 0.2438; neighbours 1 Mg at 2.59 Å, 3 Sm at 2.88–2.90 Å
Se ×4 at 0.4098 0.7500 0.2798; neighbours 1 Mg at 2.51 Å, 3 Sm at 2.87–2.91 Å
Volume 202.3 Å³ per formula unit, formation energy −13.46 eV per formula unit